# Relaxed crystal structures (calculated, from a machine-learned potential, ±0.03 eV per atom)

CsK2ScF6
Space group Fm-3m (No. 225), 40 atoms in the conventional cell
Cell: a = 9.463 Å
Cs ×4 at 0.0000 0.0000 0.0000
K ×8 at 0.2500 0.2500 0.2500
Sc ×4 at 0.0000 0.0000 0.5000
F ×24 at 0.7116 0.0000 0.0000
Volume 211.9 Å³ per formula unit, formation energy -34.26 eV per formula unit
Same arrangement of atoms: RbK2AlBr6, Rb2TlGaF6

Cs2KSiF7
Space group Cmmm (No. 65), 44 atoms in the conventional cell
Cell: a = 11.190 Å, b = 11.543 Å, c = 5.894 Å
Cs ×4 at 0.7500 0.2500 0.0000
Cs ×4 at 0.0000 0.8063 0.5000
K ×4 at 0.6949 0.0000 0.5000
Si ×2 at 0.5000 0.0000 0.0000
Si ×2 at 0.0000 0.0000 0.0000
F ×8 at 0.0000 0.6023 0.7950
F ×8 at 0.8930 0.0000 0.7965
F ×4 at 0.0000 0.8545 0.0000
F ×4 at 0.6502 0.0000 0.0000
F ×4 at 0.7500 0.2500 0.5000
Volume 190.3 Å³ per formula unit, formation energy -36.80 eV per formula unit

CsK2TaF6
Space group P-1 (No. 2), 10 atoms in the conventional cell
Cell: a = 6.187 Å, b = 6.429 Å, c = 7.218 Å, α = 64.87 °, β = 64.79 °, γ = 61.35 °
Cs ×1 at 0.5000 0.5000 0.5000
K ×2 at 0.2974 0.2965 0.1097
Ta ×1 at 0.0000 0.0000 0.0000
F ×2 at 0.6935 0.8844 0.1666
F ×2 at 0.1294 0.7288 0.8425
F ×2 at 0.7576 0.3054 0.8328
Volume 219.0 Å³ per formula unit, formation energy -28.76 eV per formula unit